Polymorphs of NpAs (calculated, from a machine-learned potential, ±1.3 kJ/mol)

A) Fm-3m, 49.8 Å³ per formula unit, energy above the lowest 0.0 kJ/mol; a = 5.839 Å
   Np (0.500, 0.000, 0.000): 6 As at 2.92 Å, 12 Np at 4.13 Å
   As (0.500, 0.500, 0.000): 6 Np at 2.92 Å
B) Pm-3m, 43.6 Å³ per formula unit, energy above the lowest 57.0 kJ/mol; a = 3.520 Å
   Np (0.000, 0.000, 0.000): 8 As at 3.05 Å, 6 Np at 3.52 Å
   As (0.500, 0.500, 0.500): 8 Np at 3.05 Å

Polymorphs of NpCo3 (±3 kJ/mol)

A) P6_3/mmc, 53.8 Å³ per formula unit, energy above the lowest 2.6 kJ/mol; a = 5.337 Å, c = 4.365 Å
   Np (0.667, 0.333, 0.250): 12 Co at 2.67–2.72 Å, 8 Np at 3.78–4.36 Å
   Co (0.843, 0.157, 0.750): 8 Co at 2.52–2.82 Å, 4 Np at 2.67–2.72 Å
B) Pm-3m, 53.4 Å³ per formula unit, energy above the lowest 0.0 kJ/mol; a = 3.765 Å
   Np (0.000, 0.000, 0.000): 12 Co at 2.66 Å, 6 Np at 3.77 Å
   Co (0.000, 0.500, 0.500): 8 Co at 2.66 Å, 4 Np at 2.66 Å

Polymorphs of NpN2 (±0.5 kcal/mol)

1) Fm-3m, 35.3 Å³ per formula unit, relative energy 0.0 kcal/mol; a = 5.207 Å
   Np (0.000, 0.500, 0.500): 8 N at 2.25 Å
   N (0.750, 0.250, 0.250): 4 Np at 2.25 Å
2) P4_2/mnm, 41.7 Å³ per formula unit, relative energy 12.7 kcal/mol; a = 4.941 Å, c = 3.418 Å
   Np (0.000, 0.000, 0.000): 6 N at 2.12–2.24 Å
   N (0.321, 0.321, 0.000): 3 Np at 2.12–2.24 Å

Polymorphs of NpPd3 (±3 kJ/mol)

A) Pm-3m, 68.7 Å³ per formula unit, relative energy 0.0 kJ/mol
   Np: 12 Pd at 2.90 Å, 6 Np at 4.10 Å
   Pd: 4 Np at 2.90 Å, 8 Pd at 2.90 Å

B) P6_3/mmc, 68.7 Å³ per formula unit, relative energy 4.4 kJ/mol
   Np: 12 Pd at 2.89–2.94 Å, 6 Np at 4.10 Å
   Np: 12 Pd at 2.89–2.91 Å, 6 Np at 4.10 Å
   Pd: 8 Pd at 2.89 Å, 4 Np at 2.89–2.91 Å
   Pd: 8 Pd at 2.77–3.00 Å, 4 Np at 2.89–2.94 Å